Polymorphs of ZrI4 (calculated, from a machine-learned potential, ±7 meV/atom)

a) P-1, 204.9 Å³ per formula unit, relative energy 35 meV/atom; a = 7.570 Å, b = 7.881 Å, c = 15.622 Å, α = 96.4 °, β = 90.1 °, γ = 117.6 °
   Zr: 6 I at 2.69–3.14 Å
   I: 1 to 2 Zr at 2.69–3.14 Å

b) P-1, 329.8 Å³ per formula unit, relative energy 70 meV/atom; a = 7.651 Å, b = 7.754 Å, c = 25.338 Å, α = 85.4 °, β = 86.4 °, γ = 61.7 °
   Zr: 6 I at 2.69–3.15 Å
   I: 1 to 2 Zr at 2.69–3.15 Å

c) P2/c, 196.5 Å³ per formula unit, relative energy 0 meV/atom; a = 8.289 Å, b = 8.269 Å, c = 17.683 Å, β = 103.3 °
   Zr: 6 I at 2.69–3.02 Å
   I: 1 to 2 Zr at 2.69–3.02 Å

---

Polymorphs of ZrIn (±1.3 kJ/mol)

1) P4/mmm, 42.7 Å³ per formula unit, relative energy 0.0 kJ/mol; a = 3.115 Å, c = 4.404 Å
   Zr (0.500, 0.500, 0.000): 8 In at 3.11 Å, 4 Zr at 3.11 Å
   In (0.000, 0.000, 0.500): 8 Zr at 3.11 Å, 4 In at 3.11 Å
2) R-3m, 44.8 Å³ per formula unit, relative energy 36.5 kJ/mol; a = 3.200 Å, c = 15.149 Å
   Zr (0.000, 0.000, 0.500): 6 In at 3.13 Å, 6 Zr at 3.20 Å
   In (0.667, 0.333, 0.333): 6 Zr at 3.13 Å, 6 In at 3.20 Å

---

Polymorphs of ZrIr (±0.3 kcal/mol)

a) Pm-3m, 35.1 Å³ per formula unit, energy above the lowest 4.3 kcal/mol
   Zr: 8 Ir at 2.84 Å, 6 Zr at 3.27 Å
   Ir: 8 Zr at 2.84 Å, 6 Ir at 3.27 Å

b) Cmcm, 36.0 Å³ per formula unit, energy above the lowest 0.0 kcal/mol
   Zr: 7 Ir at 2.70–3.18 Å, 10 Zr at 3.38–4.36 Å
   Zr: 8 Ir at 2.69–2.85 Å, 8 Zr at 3.22–4.36 Å
   Ir: 8 Zr at 2.76–3.18 Å, 6 Ir at 3.07–3.38 Å
   Ir: 7 Zr at 2.69–2.81 Å, 4 Ir at 3.07–3.38 Å

c) P4/mmm, 34.8 Å³ per formula unit, energy above the lowest 3.4 kcal/mol
   Zr: 8 Ir at 2.84 Å, 6 Zr at 3.10–3.63 Å
   Ir: 8 Zr at 2.84 Å, 4 Ir at 3.10 Å

---

Polymorphs of ZrIrSn (±0.5 kcal/mol)

a) P-62m, 56.5 Å³ per formula unit, energy above the lowest 1.3 kcal/mol
   Zr: 5 Ir at 2.88–2.90 Å, 6 Sn at 3.07–3.14 Å, 6 Zr at 3.69–3.88 Å
   Sn: 4 Ir at 2.68–2.70 Å, 6 Zr at 3.07–3.14 Å, 2 Sn at 3.37 Å
   Ir: 3 Sn at 2.70 Å, 6 Zr at 2.90 Å
   Ir: 6 Sn at 2.68 Å, 3 Zr at 2.88 Å
b) P-62c, 56.3 Å³ per formula unit, energy above the lowest 0.0 kcal/mol
   Zr: 5 Ir at 2.83–2.99 Å, 6 Sn at 3.05–3.22 Å, 6 Zr at 3.65–4.10 Å
   Sn: 4 Ir at 2.69 Å, 6 Zr at 3.05–3.22 Å, 2 Sn at 3.41 Å
   Ir: 3 Sn at 2.70 Å, 6 Zr at 2.83–2.99 Å, 1 Ir at 3.11 Å
   Ir: 6 Sn at 2.69 Å, 3 Zr at 2.89 Å

---

Polymorphs of ZrMnFe (±1.9 kJ/mol)

A) Amm2, 44.2 Å³ per formula unit, relative energy 1.3 kJ/mol; a = 8.178 Å, b = 4.975 Å, c = 8.696 Å
   Zr (0.186, 0.000, 0.667): 5 Mn at 2.91–2.94 Å, 7 Fe at 2.93 Å, 4 Zr at 3.04–3.07 Å
   Zr (0.311, 0.500, 0.834): 5 Fe at 2.91–2.95 Å, 7 Mn at 2.93–2.95 Å, 4 Zr at 3.06–3.09 Å
   Mn (0.000, 0.500, 0.667): 6 Fe at 2.50–2.52 Å, 6 Zr at 2.91 Å
   Mn (0.500, 0.754, 0.584): 4 Mn at 2.45–2.54 Å, 2 Fe at 2.51 Å, 6 Zr at 2.94 Å
   Mn (0.500, 0.000, 0.831): 4 Mn at 2.47–2.54 Å, 2 Fe at 2.51 Å, 6 Zr at 2.93 Å
   Fe (0.251, 0.000, 0.999): 4 Mn at 2.51 Å, 2 Fe at 2.51 Å, 6 Zr at 2.91–2.95 Å
   Fe (0.000, 0.749, 0.917): 4 Fe at 2.48–2.51 Å, 2 Mn at 2.50 Å, 6 Zr at 2.92 Å

B) Amm2, 44.2 Å³ per formula unit, relative energy 0.0 kJ/mol; a = 8.190 Å, b = 4.973 Å, c = 8.684 Å
   Zr (0.814, 0.000, 0.667): 7 Fe at 2.91–2.94 Å, 5 Mn at 2.93–2.95 Å, 4 Zr at 3.04–3.08 Å
   Zr (0.688, 0.500, 0.833): 7 Mn at 2.92–2.95 Å, 5 Fe at 2.92 Å, 4 Zr at 3.06–3.08 Å
   Mn (0.500, 0.243, 0.584): 4 Mn at 2.42–2.55 Å, 2 Fe at 2.47–2.54 Å, 6 Zr at 2.93–2.95 Å
   Mn (0.748, 0.500, 0.500): 2 Mn at 2.51 Å, 4 Fe at 2.51 Å, 6 Zr at 2.92–2.95 Å
   Fe (0.000, 0.500, 0.668): 4 Fe at 2.48–2.52 Å, 2 Mn at 2.52 Å, 6 Zr at 2.91–2.93 Å
   Fe (0.000, 0.252, 0.916): 4 Fe at 2.47–2.52 Å, 2 Mn at 2.52 Å, 6 Zr at 2.93 Å
   Fe (0.500, 0.000, 0.831): 6 Mn at 2.47–2.54 Å, 6 Zr at 2.92–2.94 Å

---

Polymorphs of ZrMnNi (±0.5 kcal/mol)

a) Amm2, 44.0 Å³ per formula unit, energy above the lowest 0.0 kcal/mol; a = 8.099 Å, b = 4.975 Å, c = 8.728 Å
   Zr (0.690, 0.000, 0.667): 5 Ni at 2.89–2.92 Å, 7 Mn at 2.93–2.96 Å, 4 Zr at 3.06–3.08 Å
   Zr (0.815, 0.500, 0.834): 7 Ni at 2.90–2.94 Å, 5 Mn at 2.91–2.97 Å, 4 Zr at 2.99–3.08 Å
   Mn (0.751, 0.000, 0.999): 4 Ni at 2.49–2.51 Å, 2 Mn at 2.51 Å, 6 Zr at 2.92–2.97 Å
   Mn (0.500, 0.741, 0.916): 4 Mn at 2.40–2.58 Å, 2 Ni at 2.48–2.55 Å, 6 Zr at 2.91–2.96 Å
   Ni (0.500, 0.500, 0.668): 6 Mn at 2.48–2.55 Å, 6 Zr at 2.92 Å
   Ni (0.000, 0.753, 0.585): 4 Ni at 2.46–2.54 Å, 2 Mn at 2.49 Å, 6 Zr at 2.89–2.92 Å
   Ni (0.000, 0.000, 0.832): 4 Ni at 2.49–2.54 Å, 2 Mn at 2.49 Å, 6 Zr at 2.90 Å
b) Imma, 44.9 Å³ per formula unit, energy above the lowest 0.2 kcal/mol; a = 5.036 Å, b = 5.075 Å, c = 7.022 Å
   Zr (0.000, 0.750, 0.624): 6 Ni at 2.92–2.97 Å, 6 Mn at 2.93–2.95 Å, 4 Zr at 3.07 Å
   Mn (0.000, 0.500, 0.000): 4 Ni at 2.51 Å, 2 Mn at 2.54 Å, 6 Zr at 2.93–2.95 Å
   Ni (0.250, 0.250, 0.750): 4 Mn at 2.51 Å, 2 Ni at 2.52 Å, 6 Zr at 2.92–2.97 Å